# Crystal structure (calculated, ±3 kJ/mol per atom)

### Cs5Tc6S8Br7
Space group R-3c (No. 167), 156 atoms in the conventional cell
Cell: a = 9.896 Å, c = 53.685 Å
Cs ×18 at 0.3333 0.3237 0.9167; neighbours 7 Br at 3.39–4.32 Å, 4 S at 3.55–3.60 Å
Cs ×12 at 0.0000 0.0000 0.6786; neighbours 6 S at 3.47–4.11 Å, 7 Br at 3.84–4.19 Å
Tc ×36 at 0.1569 0.0136 0.9804; neighbours 4 S at 2.37–2.39 Å, 1 Br at 2.56 Å, 4 Tc at 2.58 Å
S ×36 at 0.6217 0.6905 0.6847; neighbours 3 Tc at 2.37 Å, 3 Cs at 3.47–4.11 Å
S ×12 at 0.0000 0.0000 0.9455; neighbours 3 Tc at 2.39 Å, 3 Cs at 3.60 Å
Br ×36 at 0.3867 0.0404 0.9545; neighbours 1 Tc at 2.56 Å, 5 Cs at 3.65–4.32 Å
Br ×6 at 0.3333 0.6667 0.9167; neighbours 5 Cs at 3.39–3.84 Å
Volume 758.9 Å³ per formula unit, formation energy -3103 kJ/mol

* * *

# Crystal structures

CsTc3Se4Br2
Space group P2_1/c (No. 14), 40 atoms in the conventional cell
Cell: a = 6.494 Å, b = 18.698 Å, c = 9.801 Å, β = 115.61 °
Cs ×4 at 0.4408 0.8069 0.9360
Tc ×4 at 0.6400 0.5816 0.1087
Tc ×4 at 0.3221 0.5583 0.8386
Tc ×4 at 0.2829 0.5053 0.0723
Se ×4 at 0.2527 0.6358 0.0215
Se ×4 at 0.6750 0.6253 0.8789
Se ×4 at 0.0154 0.5182 0.2061
Se ×4 at 0.5998 0.5262 0.3291
Br ×4 at 0.8163 0.6994 0.2451
Br ×4 at 0.0846 0.6414 0.6208
Volume 268.3 Å³ per formula unit, formation energy -870 kJ/mol

---

CsSnBr3
Space group Pm-3m (No. 221), 5 atoms in the conventional cell
Cell: a = 5.746 Å
Cs ×1 at 0.5000 0.5000 0.5000
Sn ×1 at 0.0000 0.0000 0.0000
Br ×3 at 0.0000 0.5000 0.0000
Volume 189.7 Å³ per formula unit, formation energy -652 kJ/mol